Ni2P2O7 polymorphs (computed, from a machine-learned potential, ±7 kJ/mol)

1) C2/m, 113.7 Å³ per formula unit, relative energy 10.0 kJ/mol; a = 6.400 Å, b = 8.202 Å, c = 4.444 Å, β = 102.8 °
   Ni: 6 O at 2.02–2.19 Å
   P: 4 O at 1.52–1.56 Å
   O: 1 to 2 P at 1.52–1.56 Å, 0 to 2 Ni at 2.02–2.19 Å
2) P2_1/c, 116.3 Å³ per formula unit, relative energy 1.2 kJ/mol; a = 6.911 Å, b = 8.234 Å, c = 8.932 Å, β = 113.8 °
   Ni: 5 to 6 O at 1.96–2.15 Å
   P: 4 O at 1.49–1.59 Å
   O: 1 to 2 P at 1.49–1.59 Å, 0 to 2 Ni at 1.96–2.15 Å
3) P2_1/c, 112.4 Å³ per formula unit, relative energy 0.0 kJ/mol; a = 4.446 Å, b = 9.848 Å, c = 5.177 Å, β = 97.3 °
   Ni: 6 O at 2.02–2.17 Å
   P: 4 O at 1.52–1.55 Å
   O: 1 to 2 P at 1.52–1.55 Å, 0 to 2 Ni at 2.02–2.17 Å


Relaxed crystal structures (±0.05 eV per atom)

LiNiPO4
Space group Cmcm (No. 63), 28 atoms in the conventional cell
Cell: a = 5.552 Å, b = 8.134 Å, c = 6.121 Å
Li ×4 at 0.0000 0.0000 0.0000
Ni ×4 at 0.0000 0.6789 0.2500
P ×4 at 0.0000 0.6412 0.7500
O ×8 at 0.7208 0.0247 0.7500
O ×8 at 0.0000 0.7521 0.5490
Volume 69.1 Å³ per formula unit, formation energy -15.32 eV per formula unit

NaAlSi4
Space group P4mm (No. 99), 6 atoms in the conventional cell
Cell: a = 4.340 Å, c = 5.895 Å
Na ×1 at 0.0000 0.0000 0.3370
Al ×1 at 0.5000 0.5000 0.6684
Si ×2 at 0.5000 0.0000 0.9912
Si ×1 at 0.5000 0.5000 0.2153
Si ×1 at 0.0000 0.0000 0.7967
Volume 111.0 Å³ per formula unit, formation energy 2.15 eV per formula unit

SnH8N2Cl6
Space group Fm-3m (No. 225), 68 atoms in the conventional cell
Cell: a = 9.895 Å
Sn ×4 at 0.5000 0.5000 0.0000
H ×32 at 0.6903 0.8097 0.1903
N ×8 at 0.7500 0.7500 0.2500
Cl ×24 at 0.0000 0.7448 0.5000
Volume 242.2 Å³ per formula unit, formation energy -14.31 eV per formula unit
Same arrangement of atoms: ReH8N2Cl6, ReH8N2Br6, PtH8N2Cl6

Gd4H16P6O23
Space group P-1 (No. 2), 98 atoms in the conventional cell
Cell: a = 6.860 Å, b = 12.904 Å, c = 13.461 Å, α = 108.65 °, β = 90.89 °, γ = 103.71 °
Gd ×2 at 0.3243 0.6210 0.8982
Gd ×2 at 0.8483 0.1181 0.9013
Gd ×2 at 0.4732 0.6387 0.6156
Gd ×2 at 0.9835 0.8669 0.3736
P ×2 at 0.3302 0.3987 0.6412
P ×2 at 0.4838 0.8570 0.8792
P ×2 at 0.0352 0.4124 0.3092
P ×2 at 0.9958 0.6475 0.1196
P ×2 at 0.8781 0.8941 0.6485
P ×2 at 0.5165 0.0943 0.6835
H ×2 at 0.4062 0.3566 0.8998
H ×2 at 0.7146 0.5683 0.9535
H ×2 at 0.2884 0.0987 0.8555
H ×2 at 0.0182 0.8497 0.6865
H ×2 at 0.8851 0.8544 0.8983
H ×2 at 0.3617 0.9063 0.8350
H ×2 at 0.9964 0.2408 0.1264
H ×2 at 0.8784 0.3911 0.8263
H ×2 at 0.4768 0.3537 0.6724
H ×2 at 0.2424 0.4043 0.1492
H ×2 at 0.9230 0.4699 0.6559
H ×2 at 0.4708 0.7359 0.1287
H ×2 at 0.1661 0.6940 0.4997
H ×2 at 0.5283 0.0235 0.3573
H ×2 at 0.6597 0.2365 0.5443
H ×2 at 0.7544 0.9264 0.0408
O ×2 at 0.5751 0.1277 0.8026
O ×2 at 0.4876 0.7427 0.8008
O ×2 at 0.3279 0.1304 0.6677
O ×2 at 0.1308 0.3108 0.6209
O ×2 at 0.9665 0.3742 0.1894
O ×2 at 0.6756 0.8121 0.6260
O ×2 at 0.3138 0.8596 0.3746
O ×2 at 0.1814 0.0823 0.8986
O ×2 at 0.0330 0.2398 0.8083
O ×2 at 0.9607 0.9245 0.5528
O ×2 at 0.6644 0.4897 0.2724
O ×2 at 0.3940 0.4315 0.5449
O ×2 at 0.1009 0.6763 0.0290
O ×2 at 0.1168 0.9898 0.2703
O ×2 at 0.3085 0.0597 0.0884
O ×2 at 0.6905 0.2892 0.5054
O ×2 at 0.1309 0.6312 0.6306
O ×2 at 0.7993 0.5560 0.0816
O ×2 at 0.6099 0.1691 0.0262
O ×2 at 0.0031 0.8355 0.9204
O ×2 at 0.7691 0.6188 0.6789
O ×2 at 0.6520 0.5830 0.8960
O ×2 at 0.4774 0.6635 0.0780
Volume 545.7 Å³ per formula unit, formation energy -103.55 eV per formula unit

GdRhIn
Space group P-62m (No. 189), 9 atoms in the conventional cell
Cell: a = 7.426 Å, c = 3.940 Å
Gd ×3 at 0.0000 0.5907 0.5000
In ×3 at 0.0000 0.2534 0.0000
Rh ×1 at 0.0000 0.0000 0.5000
Rh ×2 at 0.6667 0.3333 0.0000
Volume 62.7 Å³ per formula unit, formation energy -2.42 eV per formula unit
Same arrangement of atoms: LuIrSn, MgTbPd, ErNiZn, YAuCd

Rb5GaO4
Space group Pbca (No. 61), 80 atoms in the conventional cell
Cell: a = 6.878 Å, b = 21.222 Å, c = 11.668 Å
Rb ×8 at 0.5726 0.1304 0.2967
Rb ×8 at 0.5767 0.4966 0.3601
Rb ×8 at 0.5825 0.4341 0.0720
Rb ×8 at 0.8762 0.2447 0.4106
Rb ×8 at 0.8835 0.3224 0.1704
Ga ×8 at 0.6756 0.3751 0.5313
O ×8 at 0.7454 0.3700 0.3747
O ×8 at 0.7555 0.1990 0.1094
O ×8 at 0.7888 0.0535 0.1004
O ×8 at 0.9031 0.1159 0.4590
Volume 212.9 Å³ per formula unit, formation energy -16.34 eV per formula unit

SnV2O7
Space group Pa-3 (No. 205), 40 atoms in the conventional cell
Cell: a = 8.733 Å
V ×8 at 0.6169 0.3831 0.8831
Sn ×4 at 0.5000 0.5000 0.5000
O ×4 at 0.5000 0.5000 0.0000
O ×24 at 0.5616 0.1994 0.9008
Volume 166.5 Å³ per formula unit, formation energy -21.67 eV per formula unit
Same arrangement of atoms: ZrP2O7, TiV2O7, SnP2O7, HfP2O7

SrEuAlO4
Space group I4mm (No. 107), 14 atoms in the conventional cell
Cell: a = 3.698 Å, c = 12.182 Å
Sr ×2 at 0.5000 0.5000 0.1438
Eu ×2 at 0.0000 0.0000 0.3598
Al ×2 at 0.0000 0.0000 0.0024
O ×2 at 0.5000 0.5000 0.3389
O ×2 at 0.0000 0.0000 0.1687
O ×4 at 0.0000 0.5000 0.4932
Volume 83.3 Å³ per formula unit, formation energy -23.92 eV per formula unit
Same arrangement of atoms: CaSmAlO4, SrCoEuO4, SrPrMnO4, SrNiLaO4